# MgH4S2O9 polymorphs (computed, machine-learned potential, ±2 kcal/mol)

A) P2_1/c, 198.4 Å³ per formula unit, relative energy 91.8 kcal/mol; a = 8.799 Å, b = 5.047 Å, c = 18.587 Å, β = 105.9 °
   Mg: 6 O at 2.01–2.28 Å
   H: 1 O at 0.97–1.03 Å
   S: 3 to 4 O at 1.45–1.75 Å
   O: 0 to 2 H at 0.97–1.03 Å, 0 to 1 S at 1.45–1.75 Å, 0 to 1 Mg at 2.01–2.28 Å, 0 to 1 O at 1.44 Å
B) P2_1/c, 159.6 Å³ per formula unit, relative energy 0.0 kcal/mol; a = 8.555 Å, b = 4.947 Å, c = 16.058 Å, β = 110.1 °
   Mg: 6 O at 2.04–2.07 Å
   H: 1 O at 0.97–1.00 Å
   S: 4 O at 1.44–1.56 Å
   O: 0 to 1 S at 1.44–1.56 Å, 0 to 1 Mg at 2.04–2.07 Å, 0 to 2 H at 0.97–1.00 Å


# MgH6C2O6 polymorphs

a) Pbca, 132.0 Å³ per formula unit, energy above the lowest 0.6 kcal/mol; a = 7.254 Å, b = 8.645 Å, c = 8.418 Å
   Mg: 6 O at 2.04–2.09 Å
   H: 0 to 1 O at 0.97 Å, 0 to 1 C at 1.10 Å
   C: 1 H at 1.10 Å, 2 O at 1.25 Å
   O: 0 to 1 C at 1.25 Å, 1 Mg at 2.04–2.09 Å, 0 to 2 H at 0.97 Å

b) P2_1/c, 139.6 Å³ per formula unit, energy above the lowest 0.0 kcal/mol; a = 8.573 Å, b = 7.031 Å, c = 9.360 Å, β = 98.2 °
   Mg: 6 O at 2.05–2.12 Å
   H: 0 to 1 O at 0.97 Å, 0 to 1 C at 1.09 Å
   C: 1 H at 1.09 Å, 2 O at 1.25 Å
   O: 0 to 1 C at 1.25 Å, 1 Mg at 2.05–2.12 Å, 0 to 2 H at 0.97 Å